## Relaxed crystal structure (computed, machine-learned potential, ±0.05 eV per atom)

### LuCu2Ga
Space group Fm-3m (No. 225), 16 atoms in the conventional cell
Cell: a = 6.290 Å
Lu ×4 at 0.0000 0.0000 0.5000
Ga ×4 at 0.0000 0.0000 0.0000
Cu ×8 at 0.2500 0.7500 0.7500
Volume 62.2 Å³ per formula unit, formation energy -1.53 eV per formula unit